Na2GGeP3O12, G = Al, Ga and In, space group Cc (No. 9) (calculated, from a machine-learned potential, ±0.03 eV per atom)

| compound | a (Å) | b (Å) | c (Å) | β (°) | volume per formula unit (Å³) | formation energy from the elements (eV per formula unit) |
| --- | --- | --- | --- | --- | --- | --- |
| Na2AlGeP3O12 | 14.496 | 8.313 | 8.515 | 124.1 | 212.5 | -49.53 |
| Na2GaGeP3O12 | 14.596 | 8.390 | 8.569 | 124.1 | 217.2 | -46.03 |
| Na2InGeP3O12 | 14.827 | 8.611 | 8.710 | 123.9 | 230.7 | -44.71 |

---

Na2AlRP3O12, R = Ti, Zr and Hf, space group Cc (No. 9) (±0.03 eV/atom)

compound,a (Å),b (Å),c (Å),β (°),R–O distance (Å),formation energy (eV/atom)
Na2AlTiP3O12,14.743,8.439,8.599,124.2,1.83,−2.834
Na2AlZrP3O12,15.065,8.607,8.779,124.2,1.97,−2.911
Na2AlHfP3O12,15.027,8.593,8.770,124.2,1.97,−2.930